# Crystal structure (computed, ±3 kJ/mol per atom)

Li2Mn3SnO8
Space group P-1 (No. 2), 28 atoms in the conventional cell
Cell: a = 5.931 Å, b = 6.102 Å, c = 8.240 Å, α = 92.11 °, β = 90.74 °, γ = 92.10 °
Li ×2 at 0.7446 0.0001 0.6321
Li ×2 at 0.2464 0.5001 0.1290
Mn ×1 at 0.0000 0.0000 0.0000
Mn ×1 at 0.0000 0.5000 0.5000
Mn ×1 at 0.5000 0.0000 0.0000
Mn ×2 at 0.7465 0.2524 0.2481
Mn ×1 at 0.5000 0.5000 0.5000
Sn ×2 at 0.7412 0.7508 0.2502
O ×2 at 0.7432 0.2941 0.4838
O ×2 at 0.2483 0.7907 0.9856
O ×2 at 0.4998 0.5075 0.2715
O ×2 at 0.0125 0.0120 0.7676
O ×2 at 0.9660 0.4973 0.2604
O ×2 at 0.4779 0.9898 0.7677
O ×2 at 0.7277 0.7315 0.4967
O ×2 at 0.2892 0.2294 0.9961
Volume 148.9 Å³ per formula unit, formation energy -2792 kJ/mol

# Crystal structures (±0.03 eV/atom)

### KMg14CO16
Space group Pm (No. 6), 32 atoms in the conventional cell
Cell: a = 4.246 Å, b = 8.005 Å, c = 9.393 Å, β = 90.67 °
K ×1 at 0.9783 0.5000 0.9667; neighbours 10 O at 2.23–3.52 Å
Mg ×1 at 0.0023 0.5000 0.4896; neighbours 6 O at 1.99–2.13 Å
Mg ×1 at 0.0055 0.0000 0.4971; neighbours 6 O at 1.97–2.13 Å
Mg ×2 at 0.4782 0.2453 0.0112; neighbours 6 O at 2.01–2.38 Å
Mg ×2 at 0.5034 0.2499 0.4777; neighbours 5 O at 2.01–2.13 Å
Mg ×1 at 0.5042 0.5000 0.7176; neighbours 5 O at 2.04–2.14 Å
Mg ×1 at 0.5126 0.0000 0.7315; neighbours 5 O at 2.07–2.14 Å
Mg ×1 at 0.4960 0.5000 0.2485; neighbours 6 O at 1.96–2.35 Å
Mg ×1 at 0.4995 0.0000 0.2597; neighbours 6 O at 1.98–2.30 Å
Mg ×2 at 0.0088 0.2462 0.7203; neighbours 5 O at 1.97–2.19 Å
Mg ×2 at 0.9980 0.2449 0.2601; neighbours 6 O at 1.98–2.31 Å
C ×1 at 0.8894 0.0000 0.9940; neighbours 3 O at 1.37–1.41 Å
O ×1 at 0.0076 0.5000 0.7105; neighbours 5 Mg at 2.03–2.14 Å, 1 K at 2.41 Å
O ×1 at 0.0148 0.0000 0.7121; neighbours 5 Mg at 1.97–2.14 Å
O ×1 at 0.9961 0.5000 0.2707; neighbours 5 Mg at 2.04–2.14 Å, 1 K at 2.86 Å
O ×1 at 0.0005 0.0000 0.2870; neighbours 5 Mg at 1.97–2.14 Å
O ×2 at 0.5088 0.2536 0.7727; neighbours 5 Mg at 2.04–2.25 Å, 2 K at 3.33–3.52 Å
O ×2 at 0.4980 0.2478 0.2571; neighbours 6 Mg at 1.98–2.31 Å
O ×1 at 0.4803 0.5000 0.0399; neighbours 3 Mg at 1.96–2.06 Å, 2 K at 2.23 Å
O ×1 at 0.5767 0.0000 0.0277; neighbours 1 C at 1.37 Å, 3 Mg at 2.01–2.21 Å
O ×1 at 0.5027 0.5000 0.4985; neighbours 6 Mg at 2.01–2.35 Å
O ×1 at 0.5061 0.0000 0.5043; neighbours 6 Mg at 2.02–2.30 Å
O ×2 at 0.0150 0.1589 0.0253; neighbours 1 C at 1.41 Å, 3 Mg at 2.09–2.38 Å, 1 K at 2.79 Å
O ×2 at 0.0037 0.2519 0.4978; neighbours 6 Mg at 1.99–2.23 Å
Volume 319.2 Å³ per formula unit, formation energy -2.677 eV/atom

### AgMnO4
Space group P2/c (No. 13), 24 atoms in the conventional cell
Cell: a = 8.787 Å, b = 5.236 Å, c = 7.103 Å, β = 95.08 °
Mn ×2 at 0.5000 0.1248 0.2500; neighbours 4 O at 1.64–1.81 Å
Mn ×2 at 0.0000 0.0333 0.7500; neighbours 4 O at 1.60–1.82 Å
Ag ×4 at 0.7625 0.5256 0.4832; neighbours 7 O at 2.27–2.70 Å
O ×4 at 0.9989 0.7156 0.8522; neighbours 1 O at 1.45 Å, 1 Mn at 1.82 Å, 2 Ag at 2.51–2.67 Å
O ×4 at 0.6557 0.2944 0.2352; neighbours 1 Mn at 1.64 Å, 2 Ag at 2.27–2.30 Å
O ×4 at 0.5195 0.1921 0.8516; neighbours 1 O at 1.45 Å, 1 Mn at 1.81 Å, 1 Ag at 2.70 Å
O ×4 at 0.1576 0.1878 0.7749; neighbours 1 Mn at 1.60 Å, 2 Ag at 2.52 Å
Volume 81.4 Å³ per formula unit, formation energy -0.574 eV/atom